Polymorphs of Mg2TiWO6 (computed, ±7 meV/atom)

a) R3, 104.0 Å³ per formula unit, relative energy 0 meV/atom; a = 5.113 Å, c = 13.787 Å
   Mg (0.333, 0.667, 0.893): 6 O at 2.02–2.20 Å
   Mg (0.000, 0.000, 0.724): 6 O at 2.04–2.18 Å
   Ti (0.667, 0.333, 0.850): 6 O at 1.93–2.04 Å
   W (0.333, 0.667, 0.686): 6 O at 1.98–2.05 Å
   O (0.361, 0.986, 0.781): 1 Ti at 1.93 Å, 2 Mg at 2.04–2.20 Å, 1 W at 2.05 Å
   O (0.957, 0.647, 0.947): 1 W at 1.98 Å, 2 Mg at 2.02–2.18 Å, 1 Ti at 2.04 Å
b) P2_1/c, 101.5 Å³ per formula unit, relative energy 29 meV/atom; a = 5.121 Å, b = 5.284 Å, c = 9.065 Å, β = 124.2 °
   Mg (0.252, 0.050, 0.249): 6 O at 2.03–2.58 Å
   Ti (0.500, 0.000, 0.000): 6 O at 1.96–2.01 Å
   W (0.000, 0.000, 0.500): 6 O at 1.96–2.03 Å
   O (0.760, 0.316, 0.437): 1 W at 1.96 Å, 1 Ti at 1.97 Å, 2 Mg at 2.06–2.58 Å
   O (0.393, 0.186, 0.569): 1 Ti at 1.96 Å, 1 W at 2.00 Å, 2 Mg at 2.05–2.54 Å
   O (0.126, 0.431, 0.252): 1 Ti at 2.01 Å, 1 W at 2.03 Å, 2 Mg at 2.03–2.12 Å

---

Polymorphs of Mg2Tm (±1.9 kJ/mol)

a) P6/mmm, 76.2 Å³ per formula unit, relative energy 4.5 kJ/mol
   Tm: 2 Tm at 3.31 Å, 12 Mg at 3.41 Å
   Mg: 5 Mg at 2.98–3.31 Å, 6 Tm at 3.41 Å

b) P6_3/mmc, 75.4 Å³ per formula unit, relative energy 0.0 kJ/mol
   Tm: 12 Mg at 3.48–3.51 Å, 4 Tm at 3.62–3.67 Å
   Mg: 6 Mg at 2.92–3.07 Å, 6 Tm at 3.48–3.50 Å
   Mg: 6 Mg at 3.01 Å, 6 Tm at 3.51 Å

c) Fd-3m, 75.3 Å³ per formula unit, relative energy 0.2 kJ/mol
   Tm: 12 Mg at 3.50 Å, 4 Tm at 3.66 Å
   Mg: 6 Mg at 2.99 Å, 6 Tm at 3.50 Å

---

Polymorphs of Mg2V2O7 (±1.7 kcal/mol)

a) P-1, 131.7 Å³ per formula unit, energy above the lowest 4.2 kcal/mol; a = 4.922 Å, b = 5.393 Å, c = 10.563 Å, α = 100.8 °, β = 102.6 °, γ = 98.6 °
   Mg: 6 O at 1.99–2.21 Å
   V: 4 to 5 O at 1.63–2.31 Å
   O: 1 to 2 V at 1.63–2.31 Å, 1 to 2 Mg at 1.99–2.21 Å
b) P2_1/c, 127.8 Å³ per formula unit, energy above the lowest 0.0 kcal/mol; a = 6.581 Å, b = 8.379 Å, c = 9.435 Å, β = 100.6 °
   Mg: 6 O at 2.03–2.12 Å
   V: 4 O at 1.64–1.86 Å
   O: 1 to 2 V at 1.64–1.86 Å, 1 to 2 Mg at 2.03–2.12 Å